# Crystal structure (computed, ±1.2 kcal/mol per atom)

### LuZrRu2
Space group Fm-3m (No. 225), 16 atoms in the conventional cell
Cell: a = 6.533 Å
Lu ×4 at 0.5000 0.0000 0.0000
Zr ×4 at 0.5000 0.5000 0.0000
Ru ×8 at 0.2500 0.2500 0.2500
Volume 69.7 Å³ per formula unit, formation energy -54 kcal/mol